# Relaxed crystal structures (calculated, ±0.7 kcal/mol per atom)

Fe2SiO4
Space group Imma (No. 74), 28 atoms in the conventional cell
Cell: a = 5.526 Å, b = 6.380 Å, c = 7.532 Å
Fe ×4; neighbours 6 O at 1.99–2.42 Å
Fe ×4; neighbours 6 O at 2.00–2.07 Å
Si ×4; neighbours 6 O at 1.78–1.84 Å
O ×8; neighbours 1 Si at 1.78 Å, 3 Fe at 1.99–2.07 Å
O ×8; neighbours 2 Si at 1.84 Å, 3 Fe at 2.00–2.42 Å
Volume 66.4 Å³ per formula unit, formation energy -296 kcal/mol

CS5
Space group P1 (No. 1), 48 atoms in the conventional cell
Cell: a = 7.861 Å, b = 8.218 Å, c = 18.925 Å, α = 88.73 °, β = 80.52 °, γ = 88.42 °
C ×1; neighbours 1 S at 1.53 Å
C ×1; neighbours 1 S at 1.53 Å
C ×1; neighbours 1 C at 1.37 Å, 2 S at 1.74 Å
C ×1; neighbours 1 C at 1.37 Å, 2 S at 1.74 Å
C ×1; neighbours 2 S at 1.67 Å
C ×1; neighbours 2 S at 1.67 Å
C ×1; neighbours 1 S at 1.53 Å
C ×1; neighbours 1 S at 1.54 Å
S ×1; neighbours 2 S at 2.06 Å
S ×1; neighbours 2 S at 2.06 Å
S ×1; neighbours 2 S at 2.06 Å
S ×1; neighbours 2 S at 2.05 Å
S ×1; neighbours 2 S at 2.06 Å
S ×1; neighbours 2 S at 2.05 Å
S ×1; neighbours 2 S at 2.05 Å
S ×1; neighbours 2 S at 2.05 Å
S ×1; neighbours 2 S at 2.05 Å
S ×1; neighbours 2 S at 2.05 Å
S ×1; neighbours 2 S at 2.06 Å
S ×1; neighbours 2 S at 2.06 Å
S ×1; neighbours 2 S at 2.05 Å
S ×1; neighbours 2 S at 2.05 Å
S ×1; neighbours 2 S at 2.05 Å
S ×1; neighbours 2 S at 2.05 Å
S ×1; neighbours 2 S at 2.06 Å
S ×1; neighbours 2 S at 2.06 Å
S ×1; neighbours 2 S at 2.06 Å
S ×1; neighbours 2 S at 2.05 Å
S ×1; neighbours 2 S at 2.06 Å
S ×1; neighbours 2 S at 2.05 Å
S ×1; neighbours 2 S at 2.05 Å
S ×1; neighbours 2 S at 2.05 Å
S ×1; neighbours 2 S at 2.05 Å
S ×1; neighbours 2 S at 2.05 Å
S ×1; neighbours 2 S at 2.06 Å
S ×1; neighbours 2 S at 2.06 Å
S ×1; neighbours 2 S at 2.06 Å
S ×1; neighbours 2 S at 2.06 Å
S ×1; neighbours 2 S at 2.05 Å
S ×1; neighbours 2 S at 2.05 Å
S ×1; neighbours 1 C at 1.54 Å
S ×1; neighbours 1 C at 1.53 Å
S ×1; neighbours 2 C at 1.68–1.74 Å
S ×1; neighbours 2 C at 1.68–1.74 Å
S ×1; neighbours 1 C at 1.53 Å
S ×1; neighbours 1 C at 1.53 Å
S ×1; neighbours 2 C at 1.67–1.74 Å
S ×1; neighbours 2 C at 1.67–1.74 Å
Volume 150.6 Å³ per formula unit, formation energy 50 kcal/mol

InI4
Space group P-1 (No. 2), 30 atoms in the conventional cell
Cell: a = 11.080 Å, b = 11.098 Å, c = 13.074 Å, α = 108.52 °, β = 92.33 °, γ = 118.52 °
In ×2; neighbours 6 I at 2.67–3.87 Å
In ×2; neighbours 4 I at 2.66–2.84 Å
In ×2; neighbours 5 I at 2.67–3.41 Å
I ×2; neighbours 2 I at 2.86–2.95 Å, 1 In at 3.87 Å
I ×2; neighbours 1 In at 2.81 Å, 1 I at 3.26 Å
I ×2; neighbours 2 In at 2.69–3.41 Å
I ×2; neighbours 1 In at 2.66 Å
I ×2; neighbours 1 In at 2.80 Å, 1 I at 3.26 Å
I ×2; neighbours 1 In at 2.67 Å
I ×2; neighbours 1 In at 2.67 Å
I ×2; neighbours 1 In at 2.66 Å
I ×2; neighbours 1 In at 2.84 Å, 1 I at 2.95 Å
I ×2; neighbours 1 In at 2.82 Å, 1 I at 2.86 Å
I ×2; neighbours 2 In at 2.81–2.92 Å
I ×2; neighbours 2 In at 2.69–3.85 Å
Volume 217.2 Å³ per formula unit, formation energy -45 kcal/mol

C
Space group I4/mmm (No. 139), 4 atoms in the conventional cell
Cell: a = 4.777 Å, c = 2.571 Å
C ×4; neighbours 2 C at 1.23–1.34 Å
Volume 14.7 Å³ per formula unit, formation energy 25 kcal/mol